# Relaxed crystal structures (computed, ±1.2 kcal/mol per atom)

ZnMnBiO5
Space group Pbca (No. 61), 64 atoms in the conventional cell
Cell: a = 5.486 Å, b = 14.942 Å, c = 10.601 Å
Mn ×8 at 0.4188 0.0931 0.3932; neighbours 4 O at 1.69 Å
Zn ×8 at 0.9179 0.9707 0.3571; neighbours 5 O at 2.00–2.09 Å
Bi ×8 at 0.5327 0.7236 0.8523; neighbours 5 O at 2.10–2.50 Å
O ×8 at 0.3641 0.1955 0.3290; neighbours 1 Mn at 1.70 Å, 2 Bi at 2.34–2.50 Å
O ×8 at 0.8481 0.5560 0.0442; neighbours 1 Mn at 1.70 Å, 2 Zn at 2.06–2.09 Å
O ×8 at 0.8420 0.6500 0.7852; neighbours 1 Zn at 2.00 Å, 2 Bi at 2.10–2.14 Å
O ×8 at 0.0891 0.0239 0.2000; neighbours 1 Mn at 1.71 Å, 2 Zn at 2.06 Å
O ×8 at 0.6019 0.3849 0.0179; neighbours 1 Mn at 1.69 Å, 1 Bi at 2.25 Å
Volume 108.6 Å³ per formula unit, formation energy -257 kcal/mol

Rb2MnBi2
Space group C2/m (No. 12), 10 atoms in the conventional cell
Cell: a = 7.408 Å, b = 5.024 Å, c = 11.633 Å, β = 92.42 °
Rb ×4 at 0.2145 0.0000 0.1892; neighbours 3 Bi at 3.61–3.67 Å, 1 Mn at 4.11 Å, 9 Rb at 4.48–5.32 Å
Mn ×2 at 0.5000 0.0000 0.5000; neighbours 6 Bi at 2.94–2.97 Å, 2 Rb at 4.11 Å
Bi ×4 at 0.1453 0.0000 0.6034; neighbours 3 Mn at 2.94–2.97 Å, 1 Bi at 3.16 Å, 3 Rb at 3.61–3.67 Å
Volume 216.3 Å³ per formula unit, formation energy -11 kcal/mol

Mn5Rh2Bi4
Space group F-43m (No. 216), 88 atoms in the conventional cell
Cell: a = 12.256 Å
Mn ×24 at 0.0000 0.7532 0.0000; neighbours 2 Rh at 2.70 Å, 2 Mn at 3.00 Å, 6 Bi at 3.02–3.10 Å
Mn ×16 at 0.8375 0.8375 0.8375; neighbours 3 Rh at 2.63 Å, 4 Bi at 2.88–3.45 Å, 6 Mn at 3.00–3.03 Å
Bi ×4 at 0.0000 0.0000 0.0000; neighbours 10 Mn at 3.02–3.45 Å
Bi ×4 at 0.5000 0.5000 0.5000; neighbours 4 Rh at 2.73 Å, 6 Mn at 3.10 Å
Bi ×24 at 0.2500 0.5376 0.7500; neighbours 6 Mn at 2.88–3.10 Å, 2 Rh at 2.93 Å, 4 Bi at 3.68 Å
Rh ×16 at 0.6287 0.6287 0.6287; neighbours 6 Mn at 2.63–2.70 Å, 4 Bi at 2.73–2.93 Å
Volume 230.1 Å³ per formula unit, formation energy -27 kcal/mol

Mn4BiSb3
Space group Pmm2 (No. 25), 8 atoms in the conventional cell
Cell: a = 4.152 Å, b = 5.826 Å, c = 7.193 Å
Mn ×2 at 0.0000 0.2540 0.0067; neighbours 4 Sb at 2.77–2.83 Å, 2 Bi at 2.84 Å, 2 Mn at 2.87–2.96 Å
Mn ×2 at 0.5000 0.2530 0.4934; neighbours 5 Sb at 2.76–2.82 Å, 1 Bi at 2.85 Å, 2 Mn at 2.88–2.95 Å
Bi ×1 at 0.5000 0.0000 0.8322; neighbours 6 Mn at 2.84 Å
Sb ×1 at 0.0000 0.0000 0.3344; neighbours 6 Mn at 2.78 Å
Sb ×1 at 0.0000 0.5000 0.6678; neighbours 6 Mn at 2.82 Å
Sb ×1 at 0.5000 0.5000 0.1653; neighbours 6 Mn at 2.76 Å
Volume 174.0 Å³ per formula unit, formation energy -22 kcal/mol